Crystal structures (calculated, from a machine-learned potential, ±0.05 eV/atom)

Na2PdN4O12
Space group P2_1/c (No. 14), 38 atoms in the conventional cell
Cell: a = 7.017 Å, b = 7.760 Å, c = 8.880 Å, β = 92.10 °
Na ×4 at 0.2760 0.0640 0.8804; neighbours 8 O at 2.35–3.02 Å
Pd ×2 at 0.0000 0.0000 0.5000; neighbours 4 O at 2.00 Å
N ×4 at 0.8528 0.8966 0.7791; neighbours 3 O at 1.22–1.30 Å
N ×4 at 0.6847 0.2824 0.9351; neighbours 3 O at 1.22–1.30 Å
O ×4 at 0.1501 0.1480 0.3623; neighbours 1 N at 1.30 Å, 1 Pd at 2.00 Å, 1 Na at 2.41 Å
O ×4 at 0.3453 0.8905 0.6629; neighbours 1 N at 1.22 Å, 1 Na at 2.42 Å
O ×4 at 0.9460 0.0228 0.8212; neighbours 1 N at 1.23 Å, 1 Na at 2.38 Å
O ×4 at 0.1753 0.6993 0.9668; neighbours 1 N at 1.30 Å, 1 Pd at 2.00 Å, 1 Na at 3.02 Å
O ×4 at 0.5873 0.3487 0.4491; neighbours 1 N at 1.23 Å, 2 Na at 2.35–2.43 Å
O ×4 at 0.7590 0.6932 0.3623; neighbours 1 N at 1.22 Å, 2 Na at 2.52–2.87 Å
Volume 241.6 Å³ per formula unit, formation energy −0.663 eV/atom

Ce3Rh4Sn13
Space group Pm-3n (No. 223), 40 atoms in the conventional cell
Cell: a = 9.651 Å
Ce ×6 at 0.0000 0.5000 0.2500; neighbours 12 Sn at 3.39 Å, 4 Rh at 3.41 Å, 2 Ce at 4.83 Å
Sn ×2 at 0.0000 0.0000 0.0000; neighbours 12 Sn at 3.31 Å
Sn ×24 at 0.1526 0.6931 0.0000; neighbours 2 Rh at 2.65 Å, 4 Sn at 2.95–3.31 Å, 3 Ce at 3.39 Å
Rh ×8 at 0.2500 0.7500 0.2500; neighbours 6 Sn at 2.65 Å, 3 Ce at 3.41 Å
Volume 449.4 Å³ per formula unit, formation energy −0.683 eV/atom
Same arrangement of atoms: Pr3Ir4Sn13, Th3Co4Sn13, Ce3Ru4Sn13, Pr3Ru4Sn13